Relaxed crystal structures (calculated, ±0.03 eV/atom)

### PrRe2O8
Space group P1 (No. 1), 11 atoms in the conventional cell
Cell: a = 5.303 Å, b = 6.120 Å, c = 6.139 Å, α = 63.28 °, β = 87.28 °, γ = 86.94 °
Pr ×1 at 0.5138 0.0044 0.0042
Re ×1 at 0.1610 0.3498 0.3497
Re ×1 at 0.8331 0.6594 0.6596
O ×1 at 0.1998 0.1837 0.1813
O ×1 at 0.3030 0.1516 0.6240
O ×1 at 0.8397 0.3791 0.3767
O ×1 at 0.6993 0.3755 0.8599
O ×1 at 0.3027 0.6247 0.1559
O ×1 at 0.1369 0.5790 0.5827
O ×1 at 0.7004 0.8630 0.3752
O ×1 at 0.8104 0.8297 0.8308
Volume 177.6 Å³ per formula unit, formation energy −2.016 eV/atom

### Pr4Re6O19
Space group I23 (No. 197), 58 atoms in the conventional cell
Cell: a = 8.931 Å
Pr ×8 at 0.1577 0.1577 0.1577
Re ×12 at 0.5000 0.0000 0.1335
O ×12 at 0.0000 0.0000 0.3202
O ×2 at 0.5000 0.5000 0.5000
O ×24 at 0.4773 0.2174 0.1620
Volume 356.2 Å³ per formula unit, formation energy −2.379 eV/atom